Crystal structures (calculated, from a machine-learned potential, ±1.2 kcal/mol per atom)

Na3CaMg3AlF14
Space group R-3m (No. 166), 66 atoms in the conventional cell
Cell: a = 7.118 Å, c = 17.520 Å
Na ×9 at 0.5000 0.5000 0.5000; neighbours 8 F at 2.18–2.60 Å
Ca ×3 at 0.3333 0.6667 0.6667; neighbours 8 F at 2.19–2.47 Å
Mg ×9 at 0.1667 0.3333 0.3333; neighbours 6 F at 1.96–1.99 Å
Al ×3 at 0.0000 0.0000 0.5000; neighbours 6 F at 1.80 Å
F ×18 at 0.5301 0.0603 0.6393; neighbours 2 Mg at 1.96 Å, 1 Na at 2.47 Å, 1 Ca at 2.47 Å
F ×18 at 0.8798 0.7595 0.5581; neighbours 1 Al at 1.80 Å, 1 Mg at 1.99 Å, 2 Na at 2.60 Å
F ×6 at 0.6667 0.3333 0.4584; neighbours 3 Na at 2.18 Å, 1 Ca at 2.19 Å
Volume 256.2 Å³ per formula unit, formation energy -1900 kcal/mol

TiS3
Space group P2_1/m (No. 11), 8 atoms in the conventional cell
Cell: a = 4.958 Å, b = 3.387 Å, c = 8.731 Å, β = 97.12 °
Ti ×2 at 0.7833 0.7500 0.6535; neighbours 8 S at 2.45–2.64 Å
S ×2 at 0.3811 0.7500 0.1716; neighbours 1 S at 2.04 Å, 2 Ti at 2.48 Å
S ×2 at 0.7385 0.2500 0.4491; neighbours 4 Ti at 2.45–2.64 Å
S ×2 at 0.0286 0.2500 0.8246; neighbours 1 S at 2.04 Å, 2 Ti at 2.48 Å
Volume 72.7 Å³ per formula unit, formation energy -102 kcal/mol

CuV2H6N2O6
Space group P2/c (No. 13), 34 atoms in the conventional cell
Cell: a = 5.613 Å, b = 5.554 Å, c = 10.971 Å, β = 90.44 °
V ×4 at 0.2646 0.0466 0.3400; neighbours 4 O at 1.62–1.79 Å
Cu ×2 at 0.5000 0.5000 0.0000; neighbours 2 O at 1.97 Å, 2 N at 1.98 Å
H ×4 at 0.1845 0.7372 0.1120; neighbours 1 N at 1.02 Å
H ×4 at 0.2851 0.5251 0.2031; neighbours 1 N at 1.02 Å
H ×4 at 0.0936 0.4587 0.0953; neighbours 1 N at 1.02 Å
N ×4 at 0.2382 0.5623 0.1152; neighbours 3 H at 1.02 Å, 1 Cu at 1.98 Å
O ×2 at 0.5000 0.9257 0.2500; neighbours 2 V at 1.79 Å
O ×4 at 0.3121 0.3397 0.3709; neighbours 1 V at 1.68 Å, 1 Cu at 1.97 Å
O ×4 at 0.2487 0.8910 0.4650; neighbours 1 V at 1.62 Å
O ×2 at 0.0000 0.0102 0.2500; neighbours 2 V at 1.79 Å
Volume 171.0 Å³ per formula unit, formation energy -498 kcal/mol

Cs2Mg2W3O12
Space group P2_13 (No. 198), 76 atoms in the conventional cell
Cell: a = 10.857 Å
Cs ×4 at 0.0427 0.4573 0.5427; neighbours 12 O at 3.12–3.72 Å
Cs ×4 at 0.1781 0.1781 0.1781; neighbours 15 O at 3.17–3.97 Å
Mg ×4 at 0.1135 0.6135 0.8865; neighbours 6 O at 2.07 Å
Mg ×4 at 0.3373 0.1627 0.8373; neighbours 6 O at 2.06–2.08 Å
W ×12 at 0.0265 0.3019 0.8768; neighbours 4 O at 1.77 Å
O ×12 at 0.1805 0.2522 0.8956; neighbours 1 W at 1.77 Å, 1 Mg at 2.06 Å, 1 Cs at 3.17 Å
O ×12 at 0.9484 0.2771 0.0185; neighbours 1 W at 1.78 Å, 1 Mg at 2.08 Å, 3 Cs at 3.22–3.66 Å
O ×12 at 0.0177 0.4584 0.8291; neighbours 1 W at 1.78 Å, 1 Mg at 2.07 Å, 2 Cs at 3.12–3.97 Å
O ×12 at 0.9495 0.2122 0.7639; neighbours 1 W at 1.78 Å, 1 Mg at 2.07 Å, 3 Cs at 3.24–3.72 Å
Volume 319.9 Å³ per formula unit, formation energy -1104 kcal/mol


Crystal structure

PrSm3
Space group I4/mmm (No. 139), 8 atoms in the conventional cell
Cell: a = 5.066 Å, c = 10.090 Å
Pr ×2 at 0.0000 0.0000 0.0000; neighbours 12 Sm at 3.57 Å, 4 Pr at 5.07 Å
Sm ×4 at 0.5000 0.0000 0.7500; neighbours 4 Pr at 3.57 Å, 8 Sm at 3.57 Å
Sm ×2 at 0.5000 0.5000 0.0000; neighbours 8 Sm at 3.57 Å, 4 Pr at 3.58 Å
Volume 129.5 Å³ per formula unit, formation energy 2 kcal/mol